## Polymorphs of CaZn2H10O8 (computed, from a machine-learned potential, ±14 kJ/mol)

A) P2_1/c, 189.9 Å³ per formula unit, energy above the lowest 103.8 kJ/mol; a = 6.080 Å, b = 10.215 Å, c = 6.716 Å, β = 114.4 °
   Ca: 6 O at 2.31–2.53 Å
   Zn: 4 O at 1.94–2.06 Å
   H: 1 O at 0.97–1.01 Å
   O: 1 to 2 H at 0.97–1.01 Å, 0 to 2 Zn at 1.94–2.06 Å, 0 to 1 Ca at 2.31–2.53 Å

B) P2_1/c, 193.8 Å³ per formula unit, energy above the lowest 0.0 kJ/mol; a = 6.362 Å, b = 10.879 Å, c = 5.747 Å, β = 102.9 °
   Ca: 6 O at 2.33–2.36 Å
   Zn: 4 O at 1.94–1.99 Å
   H: 1 O at 0.96–0.99 Å
   O: 1 to 2 H at 0.96–0.99 Å, 0 to 2 Zn at 1.94–1.99 Å, 0 to 1 Ca at 2.33–2.36 Å

* * *

## Crystal structure (±1.2 kcal/mol per atom)

### Ca3Zn
Space group Cmcm (No. 63), 16 atoms in the conventional cell
Cell: a = 4.102 Å, b = 13.175 Å, c = 10.110 Å
Ca ×4 at 0.5000 0.4325 0.7500
Ca ×8 at 0.5000 0.1417 0.9395
Zn ×4 at 0.0000 0.2529 0.7500
Volume 136.6 Å³ per formula unit, formation energy −8 kcal/mol

* * *

## Crystal structure (±0.7 kcal/mol per atom)

### Na6Ca2Zn2SiS5O24
Space group P1 (No. 1), 120 atoms in the conventional cell
Cell: a = 8.983 Å, b = 9.000 Å, c = 22.107 Å, α = 87.65 °, β = 87.05 °, γ = 60.28 °
Na: neighbours 5 to 9 O at 2.21–3.03 Å
Ca: neighbours 6 to 8 O at 2.15–3.12 Å
Zn: neighbours 4 to 6 O at 1.85–2.33 Å
Si: neighbours 4 O at 1.62 Å
S: neighbours 4 O at 1.44–1.52 Å
O: neighbours 0 to 1 Si at 1.62 Å, 0 to 2 Ca at 2.15–3.12 Å, 0 to 1 Zn at 1.85–2.33 Å, 0 to 3 Na at 2.21–3.03 Å, 0 to 1 S at 1.44–1.52 Å
Volume 516.6 Å³ per formula unit, formation energy −2007 kcal/mol

* * *

## Ca2ZnG (Fm-3m), G = Ga, In and Tl (±1.2 kcal/mol per atom)

compound  a (Å)  volume per formula unit (Å³)  G–Ca distance (Å)  formation energy from the elements (kcal/mol)
Ca2ZnGa   7.321  98.1                          3.17               -29
Ca2ZnIn   7.519  106.3                         3.26               -32
Ca2ZnTl   7.501  105.5                         3.25               -34

* * *

## CaLZn2 (Fm-3m), L = Ce, Pr, Sm, Gd, Ho, Tm and Yb (±0.05 eV per atom)

| compound | a (Å) | L–Zn distance (Å) | formation energy from the elements (eV per formula unit) |
| --- | --- | --- | --- |
| CaCeZn2 | 7.354 | 3.18 | -1.06 |
| CaPrZn2 | 7.328 | 3.17 | -1.10 |
| CaSmZn2 | 7.263 | 3.14 | -1.04 |
| CaGdZn2 | 7.229 | 3.13 | -1.00 |
| CaHoZn2 | 7.164 | 3.10 | -1.02 |
| CaTmZn2 | 7.142 | 3.09 | -0.96 |
| CaYbZn2 | 7.284 | 3.15 | -0.80 |

* * *

## Polymorphs of CaZn2Fe4O8 (±10 kJ/mol)

A) Cm, 170.9 Å³ per formula unit, relative energy 0.0 kJ/mol; a = 10.662 Å, b = 5.951 Å, c = 7.278 Å, β = 132.3 °
   Ca: 6 O at 2.25–2.43 Å
   Zn: 5 O at 2.01–2.18 Å
   Fe: 4 to 6 O at 1.86–2.37 Å, 0 to 2 Fe at 2.54–2.66 Å
   O: 1 to 4 Fe at 1.86–2.37 Å, 0 to 2 Zn at 2.01–2.18 Å, 0 to 1 Ca at 2.25–2.43 Å

B) Cm, 166.3 Å³ per formula unit, relative energy 9.7 kJ/mol; a = 10.986 Å, b = 5.869 Å, c = 6.186 Å, β = 123.5 °
   Ca: 6 O at 2.10–3.00 Å
   Zn: 5 O at 2.02–2.09 Å
   Fe: 4 to 6 O at 1.88–2.29 Å
   O: 1 to 4 Fe at 1.88–2.29 Å, 0 to 2 Zn at 2.02–2.09 Å, 0 to 1 Ca at 2.10–3.00 Å

* * *

## Crystal structure (±0.05 eV/atom)

### CaZnSi
Space group P-6m2 (No. 187), 3 atoms in the conventional cell
Cell: a = 4.158 Å, c = 4.306 Å
Ca ×1; neighbours 6 Si at 3.22 Å, 6 Zn at 3.22 Å, 8 Ca at 4.16–4.31 Å
Zn ×1; neighbours 3 Si at 2.40 Å, 6 Ca at 3.22 Å
Si ×1; neighbours 3 Zn at 2.40 Å, 6 Ca at 3.22 Å
Volume 64.5 Å³ per formula unit, formation energy -0.391 eV/atom

* * *

## Polymorphs of CaZn2P2O10 (±10 kJ/mol)

A) Pbcn, 202.4 Å³ per formula unit, relative energy 0.0 kJ/mol; a = 16.412 Å, b = 7.408 Å, c = 6.659 Å
   Ca (0.000, 0.620, 0.750): 8 O at 2.25–2.84 Å
   Zn (0.787, 0.987, 0.720): 4 O at 1.92–1.98 Å
   P (0.649, 0.824, 0.963): 4 O at 1.51–1.57 Å
   O (0.978, 0.937, 0.984): 1 O at 1.20 Å, 1 Ca at 2.84 Å
   O (0.574, 0.943, 0.955): 1 P at 1.52 Å, 2 Ca at 2.25–2.36 Å
   O (0.858, 0.785, 0.660): 1 P at 1.54 Å, 1 Zn at 1.94 Å, 1 Ca at 2.70 Å
   O (0.655, 0.706, 0.778): 1 P at 1.51 Å, 1 Zn at 1.92 Å
   O (0.728, 0.943, 0.973): 1 P at 1.57 Å, 2 Zn at 1.97 Å
B) C2/c, 202.7 Å³ per formula unit, relative energy 1.9 kJ/mol; a = 17.371 Å, b = 7.437 Å, c = 6.651 Å, β = 109.3 °
   Ca (0.000, 0.380, 0.750): 8 O at 2.25–2.84 Å
   Zn (0.213, 0.990, 0.469): 4 O at 1.91–1.98 Å
   P (0.149, 0.678, 0.670): 4 O at 1.51–1.57 Å
   O (0.074, 0.559, 0.609): 1 P at 1.52 Å, 2 Ca at 2.25–2.35 Å
   O (0.228, 0.558, 0.733): 1 P at 1.57 Å, 2 Zn at 1.97 Å
   O (0.348, 0.701, 0.145): 1 P at 1.51 Å, 1 Zn at 1.91 Å
   O (0.478, 0.563, 0.963): 1 O at 1.20 Å, 1 Ca at 2.84 Å
   O (0.145, 0.783, 0.466): 1 P at 1.55 Å, 1 Zn at 1.95 Å, 1 Ca at 2.73 Å